# Relaxed crystal structures (calculated, ±0.05 eV/atom)

TiCrIr2B2
Space group P-62m (No. 189), 18 atoms in the conventional cell
Cell: a = 8.486 Å, c = 3.204 Å
Ti ×3 at 0.5871 0.5871 0.0000; neighbours 4 B at 2.39–2.56 Å, 8 Ir at 2.70–2.80 Å, 3 Cr at 3.05–3.52 Å, 2 Ti at 3.20 Å
Cr ×3 at 0.8276 0.0000 0.0000; neighbours 6 B at 2.17–2.28 Å, 4 Cr at 2.53–3.20 Å, 4 Ir at 2.69 Å, 3 Ti at 3.05–3.52 Å
B ×1 at 0.0000 0.0000 0.5000; neighbours 3 B at 1.74 Å, 6 Cr at 2.17 Å
B ×3 at 0.7954 0.7954 0.5000; neighbours 1 B at 1.74 Å, 2 Ir at 2.27 Å, 4 Cr at 2.28 Å, 2 Ti at 2.39 Å
B ×2 at 0.3333 0.6667 0.0000; neighbours 6 Ir at 2.23 Å, 3 Ti at 2.56 Å
Ir ×6 at 0.5381 0.8146 0.5000; neighbours 3 B at 2.23–2.27 Å, 2 Cr at 2.69 Å, 5 Ir at 2.69–3.20 Å, 4 Ti at 2.70–2.80 Å
Volume 66.6 Å³ per formula unit, formation energy −0.600 eV/atom

---

LiCrB2O5
Space group P2_1/c (No. 14), 72 atoms in the conventional cell
Cell: a = 11.867 Å, b = 10.407 Å, c = 5.317 Å, β = 100.34 °
Li ×4 at 0.0641 0.3774 0.6277; neighbours 5 O at 2.07–2.39 Å
Li ×4 at 0.4387 0.8849 0.8852; neighbours 4 O at 2.02–2.14 Å
Cr ×4 at 0.2370 0.6233 0.7267; neighbours 6 O at 1.93–2.02 Å
Cr ×4 at 0.2595 0.1247 0.7463; neighbours 6 O at 1.93–2.02 Å
B ×4 at 0.0042 0.6274 0.8516; neighbours 3 O at 1.34–1.43 Å
B ×4 at 0.1660 0.8800 0.6909; neighbours 3 O at 1.37 Å
B ×4 at 0.3345 0.3723 0.7942; neighbours 3 O at 1.37–1.39 Å
B ×4 at 0.5077 0.6142 0.8434; neighbours 3 O at 1.34–1.42 Å
O ×4 at 0.0707 0.6004 0.6752; neighbours 1 B at 1.36 Å, 1 Cr at 1.96 Å, 2 Li at 2.07–2.33 Å
O ×4 at 0.0498 0.8917 0.6159; neighbours 2 B at 1.37–1.43 Å, 1 Li at 2.09 Å
O ×4 at 0.1014 0.1767 0.7138; neighbours 1 B at 1.34 Å, 1 Cr at 1.93 Å, 2 Li at 2.17–2.39 Å
O ×4 at 0.2251 0.9548 0.8826; neighbours 1 B at 1.37 Å, 2 Cr at 1.98 Å
O ×4 at 0.2564 0.4479 0.8924; neighbours 1 B at 1.39 Å, 2 Cr at 2.02 Å
O ×4 at 0.2246 0.7964 0.5609; neighbours 1 B at 1.38 Å, 2 Cr at 1.99 Å
O ×4 at 0.2935 0.2932 0.5923; neighbours 1 B at 1.37 Å, 2 Cr at 2.00 Å
O ×4 at 0.3995 0.6462 0.7461; neighbours 1 B at 1.34 Å, 1 Cr at 1.93 Å, 1 Li at 2.08 Å
O ×4 at 0.4507 0.3716 0.8910; neighbours 2 B at 1.38–1.42 Å, 1 Li at 2.14 Å
O ×4 at 0.4203 0.0752 0.8139; neighbours 1 B at 1.36 Å, 1 Cr at 1.95 Å, 2 Li at 2.02–2.14 Å
Volume 80.7 Å³ per formula unit, formation energy −2.527 eV/atom

---

LiCrBO3
Space group P-6 (No. 174), 18 atoms in the conventional cell
Cell: a = 8.086 Å, c = 3.085 Å
Li ×3 at 0.6858 0.6238 0.5000; neighbours 4 O at 1.90–2.04 Å
Cr ×3 at 0.2914 0.3516 0.0000; neighbours 5 O at 2.07–2.19 Å
B ×1 at 0.3333 0.6667 0.5000; neighbours 3 O at 1.38 Å
B ×1 at 0.6667 0.3333 0.0000; neighbours 3 O at 1.38 Å
B ×1 at 0.0000 0.0000 0.5000; neighbours 3 O at 1.37 Å
O ×3 at 0.4122 0.5495 0.5000; neighbours 1 B at 1.38 Å, 1 Li at 1.98 Å, 2 Cr at 2.08 Å
O ×3 at 0.7487 0.5300 0.0000; neighbours 1 B at 1.38 Å, 2 Li at 1.90 Å, 1 Cr at 2.19 Å
O ×3 at 0.0861 0.8905 0.5000; neighbours 1 B at 1.37 Å, 1 Li at 2.04 Å, 2 Cr at 2.07 Å
Volume 58.2 Å³ per formula unit, formation energy −2.352 eV/atom

---

Li2CrB5O10
Space group P2_1/c (No. 14), 72 atoms in the conventional cell
Cell: a = 6.962 Å, b = 15.448 Å, c = 6.928 Å, β = 92.00 °
Li ×4 at 0.0911 0.8367 0.9962; neighbours 4 O at 1.91–2.03 Å
Li ×4 at 0.3172 0.0793 0.4224; neighbours 4 O at 1.93–2.03 Å
Cr ×4 at 0.1499 0.8757 0.4746; neighbours 4 O at 1.85–1.89 Å
B ×4 at 0.2048 0.9764 0.0989; neighbours 3 O at 1.35–1.40 Å
B ×4 at 0.2228 0.2270 0.4834; neighbours 3 O at 1.35–1.40 Å
B ×4 at 0.2531 0.4934 0.2642; neighbours 3 O at 1.34–1.39 Å
B ×4 at 0.3299 0.3801 0.5058; neighbours 4 O at 1.44–1.50 Å
B ×4 at 0.4395 0.7392 0.4867; neighbours 3 O at 1.35–1.39 Å
O ×4 at 0.0948 0.1617 0.4630; neighbours 1 B at 1.35 Å, 1 Cr at 1.86 Å, 1 Li at 2.03 Å
O ×4 at 0.1511 0.9132 0.2202; neighbours 1 B at 1.35 Å, 1 Cr at 1.85 Å, 1 Li at 1.98 Å
O ×4 at 0.1779 0.1885 0.0120; neighbours 2 B at 1.36–1.50 Å, 1 Li at 1.91 Å
O ×4 at 0.1665 0.5437 0.4037; neighbours 2 B at 1.39 Å, 1 Li at 2.03 Å
O ×4 at 0.2566 0.5211 0.0771; neighbours 1 B at 1.37 Å, 1 Cr at 1.89 Å, 1 Li at 1.94 Å
O ×4 at 0.2519 0.7638 0.4857; neighbours 1 B at 1.36 Å, 1 Cr at 1.87 Å, 1 Li at 1.92 Å
O ×4 at 0.2873 0.0529 0.1507; neighbours 2 B at 1.36–1.48 Å, 1 Li at 1.93 Å
O ×4 at 0.3316 0.4166 0.3127; neighbours 2 B at 1.34–1.45 Å
O ×4 at 0.4148 0.2013 0.4701; neighbours 2 B at 1.39 Å, 1 Li at 2.03 Å
O ×4 at 0.4839 0.6565 0.4467; neighbours 2 B at 1.35–1.44 Å
Volume 186.2 Å³ per formula unit, formation energy −2.564 eV/atom

---

LiCrBO3
Space group P-6 (No. 174), 54 atoms in the conventional cell
Cell: a = 14.068 Å, c = 3.088 Å
Li ×3 at 0.7615 0.9233 0.0000; neighbours 4 O at 1.86–2.00 Å
Li ×3 at 0.4640 0.8946 0.0000; neighbours 4 O at 1.87–2.02 Å
Li ×3 at 0.4389 0.2562 0.0000; neighbours 4 O at 1.90–2.14 Å
Cr ×3 at 0.5514 0.7531 0.5000; neighbours 5 O at 2.08–2.22 Å
Cr ×3 at 0.8810 0.7869 0.5000; neighbours 5 O at 2.06–2.17 Å
Cr ×3 at 0.5210 0.1211 0.5000; neighbours 5 O at 2.07–2.17 Å
B ×3 at 0.6756 0.6765 0.0000; neighbours 3 O at 1.38 Å
B ×1 at 0.0000 0.0000 0.0000; neighbours 3 O at 1.37 Å
B ×3 at 0.6487 0.9981 0.5000; neighbours 3 O at 1.37 Å
B ×1 at 0.6667 0.3333 0.0000; neighbours 3 O at 1.38 Å
B ×1 at 0.3333 0.6667 0.0000; neighbours 3 O at 1.38 Å
O ×3 at 0.4387 0.6836 0.0000; neighbours 1 B at 1.38 Å, 1 Li at 2.02 Å, 2 Cr at 2.08 Å
O ×3 at 0.7809 0.6914 0.0000; neighbours 1 B at 1.39 Å, 2 Cr at 2.07 Å, 1 Li at 2.14 Å
O ×3 at 0.6587 0.7651 0.0000; neighbours 1 B at 1.38 Å, 1 Li at 1.96 Å, 2 Cr at 2.11 Å
O ×3 at 0.7379 0.9829 0.5000; neighbours 1 B at 1.37 Å, 2 Li at 1.86 Å, 1 Cr at 2.17 Å
O ×3 at 0.9685 0.8908 0.0000; neighbours 1 B at 1.37 Å, 1 Li at 2.00 Å, 2 Cr at 2.06 Å
O ×3 at 0.4287 0.0156 0.0000; neighbours 1 B at 1.38 Å, 1 Li at 2.00 Å, 2 Cr at 2.08 Å
O ×3 at 0.5451 0.9074 0.5000; neighbours 1 B at 1.38 Å, 2 Li at 1.87 Å, 1 Cr at 2.22 Å
O ×3 at 0.4379 0.3342 0.5000; neighbours 1 B at 1.38 Å, 2 Li at 1.90 Å, 1 Cr at 2.17 Å
O ×3 at 0.5698 0.2345 0.0000; neighbours 1 B at 1.38 Å, 1 Li at 2.01 Å, 2 Cr at 2.07 Å
Volume 58.8 Å³ per formula unit, formation energy −2.347 eV/atom

---

LiCrBO3
Space group P-1 (No. 2), 12 atoms in the conventional cell
Cell: a = 5.196 Å, b = 5.202 Å, c = 5.644 Å, α = 90.76 °, β = 114.60 °, γ = 119.10 °
Li ×2 at 0.4579 0.3874 0.6933; neighbours 4 O at 1.87–2.01 Å
Cr ×2 at 0.1617 0.7730 0.7486; neighbours 5 O at 2.04–2.20 Å
B ×2 at 0.8153 0.0779 0.7431; neighbours 3 O at 1.36–1.39 Å
O ×2 at 0.0290 0.2985 0.6653; neighbours 1 B at 1.39 Å, 1 Li at 1.98 Å, 2 Cr at 2.07–2.20 Å
O ×2 at 0.6444 0.1466 0.8418; neighbours 1 B at 1.39 Å, 1 Li at 1.93 Å, 2 Cr at 2.04–2.12 Å
O ×2 at 0.7517 0.7891 0.7072; neighbours 1 B at 1.36 Å, 2 Li at 1.87–2.01 Å, 1 Cr at 2.09 Å
Volume 58.3 Å³ per formula unit, formation energy −2.341 eV/atom

---

Li3CrBO5
Space group Pna2_1 (No. 33), 40 atoms in the conventional cell
Cell: a = 4.770 Å, b = 16.105 Å, c = 4.602 Å
Li ×4 at 0.2152 0.1121 0.0170; neighbours 4 O at 1.97–2.12 Å
Li ×4 at 0.8220 0.5060 0.5156; neighbours 4 O at 1.91–2.06 Å
Li ×4 at 0.8526 0.2918 0.4982; neighbours 4 O at 1.86–1.91 Å
Cr ×4 at 0.6593 0.6034 0.0135; neighbours 4 O at 1.71–1.86 Å
B ×4 at 0.6999 0.2079 0.9947; neighbours 4 O at 1.47–1.52 Å
O ×4 at 0.9003 0.2745 0.0900; neighbours 2 B at 1.50–1.52 Å, 2 Li at 1.91–2.06 Å
O ×4 at 0.8072 0.8945 0.0790; neighbours 1 Cr at 1.71 Å, 3 Li at 1.86–2.02 Å
O ×4 at 0.7869 0.5064 0.0875; neighbours 1 Cr at 1.71 Å, 3 Li at 1.91–1.98 Å
O ×4 at 0.7991 0.6983 0.1781; neighbours 1 B at 1.47 Å, 1 Cr at 1.83 Å, 2 Li at 1.86 Å
O ×4 at 0.7854 0.1262 0.1214; neighbours 1 B at 1.50 Å, 1 Cr at 1.86 Å, 2 Li at 2.06–2.12 Å
Volume 88.4 Å³ per formula unit, formation energy −2.328 eV/atom

---

Li3CrBPO7
Space group P2_1/m (No. 11), 26 atoms in the conventional cell
Cell: a = 4.954 Å, b = 6.271 Å, c = 8.227 Å, β = 95.77 °
Li ×2 at 0.7666 0.2500 0.9064; neighbours 4 O at 1.93–2.16 Å
Li ×4 at 0.2599 0.9987 0.7602; neighbours 4 O at 1.94–2.22 Å
Cr ×2 at 0.7893 0.7500 0.6790; neighbours 6 O at 1.93–1.99 Å
B ×2 at 0.7005 0.7500 0.9579; neighbours 3 O at 1.34–1.40 Å
P ×2 at 0.7317 0.2500 0.5810; neighbours 4 O at 1.52–1.54 Å
O ×2 at 0.3663 0.2500 0.8881; neighbours 1 B at 1.34 Å, 3 Li at 1.94–1.97 Å
O ×2 at 0.9613 0.7500 0.9086; neighbours 1 B at 1.39 Å, 1 Li at 1.93 Å, 1 Cr at 1.99 Å
O ×2 at 0.5056 0.7500 0.8229; neighbours 1 B at 1.40 Å, 1 Cr at 1.93 Å, 2 Li at 2.01 Å
O ×4 at 0.8221 0.0611 0.6924; neighbours 1 P at 1.54 Å, 1 Cr at 1.96 Å, 2 Li at 2.16–2.22 Å
O ×2 at 0.4228 0.2500 0.5398; neighbours 1 P at 1.53 Å, 1 Cr at 1.99 Å
O ×2 at 0.1354 0.7500 0.5776; neighbours 1 P at 1.52 Å, 1 Cr at 1.98 Å, 2 Li at 2.21 Å
Volume 127.1 Å³ per formula unit, formation energy −2.555 eV/atom

* * *

# Isostructural ACrB4, A = Gd, Tb, Ho and Er, Pbam (No. 55) (±1.2 kcal/mol per atom)

compound,a (Å),b (Å),c (Å),A–B distance (Å),formation energy from the elements (kcal/mol)
GdCrB4,5.952,11.512,3.468,2.63,-91
TbCrB4,5.926,11.459,3.449,2.61,-94
HoCrB4,5.901,11.408,3.423,2.59,-98
ErCrB4,5.888,11.383,3.411,2.58,-99

* * *

# Crystal structures of CrB4 (±0.8 kcal/mol)

a) Pnnm, 36.8 Å³ per formula unit, relative energy 0.0 kcal/mol
   Cr: 12 B at 2.04–2.26 Å, 2 Cr at 2.85 Å
   B: 4 B at 1.73–1.85 Å, 3 Cr at 2.15–2.26 Å
   B: 4 B at 1.73–1.85 Å, 3 Cr at 2.04–2.17 Å

b) Immm, 37.1 Å³ per formula unit, relative energy 0.9 kcal/mol
   Cr: 12 B at 2.09–2.21 Å, 2 Cr at 2.85 Å
   B: 4 B at 1.73–1.86 Å, 3 Cr at 2.09–2.21 Å